# Crystal structures (calculated, ±1.2 kcal/mol per atom)

### Li3NdSb2
Space group P-3m1 (No. 164), 6 atoms in the conventional cell
Cell: a = 4.542 Å, c = 7.256 Å
Li ×1 at 0.0000 0.0000 0.5000; neighbours 6 Li at 2.83 Å, 6 Sb at 3.17 Å, 2 Nd at 3.63 Å
Li ×2 at 0.6667 0.3333 0.3537; neighbours 4 Sb at 2.72–2.85 Å, 3 Li at 2.83 Å, 3 Nd at 3.67 Å
Nd ×1 at 0.0000 0.0000 0.0000; neighbours 6 Sb at 3.20 Å, 8 Li at 3.63–3.67 Å, 6 Nd at 4.54 Å
Sb ×2 at 0.6667 0.3333 0.7464; neighbours 7 Li at 2.72–3.17 Å, 3 Nd at 3.20 Å
Volume 129.6 Å³ per formula unit, formation energy -136 kcal/mol

### Li2Nd2Si3
Space group Cmcm (No. 63), 28 atoms in the conventional cell
Cell: a = 4.358 Å, b = 18.376 Å, c = 6.754 Å
Li ×8 at 0.5000 0.8116 0.0608; neighbours 1 Li at 2.56 Å, 4 Si at 2.56–2.69 Å, 5 Nd at 3.08–3.56 Å
Nd ×4 at 0.5000 0.6585 0.2500; neighbours 6 Li at 3.08 Å, 8 Si at 3.09–3.56 Å, 5 Nd at 3.87–4.36 Å
Nd ×4 at 0.0000 0.9480 0.2500; neighbours 9 Si at 3.08–3.20 Å, 4 Li at 3.56 Å, 7 Nd at 3.87–4.36 Å
Si ×4 at 0.0000 0.7803 0.2500; neighbours 6 Li at 2.59–2.69 Å, 5 Nd at 3.08–3.56 Å
Si ×8 at 0.5000 0.9419 0.9255; neighbours 2 Si at 2.36 Å, 1 Li at 2.56 Å, 6 Nd at 3.09–3.20 Å
Volume 135.2 Å³ per formula unit, formation energy -107 kcal/mol

### LiNdSn2
Space group Cmcm (No. 63), 16 atoms in the conventional cell
Cell: a = 4.441 Å, b = 18.898 Å, c = 4.430 Å
Li ×4 at 0.0000 0.3254 0.7500; neighbours 5 Sn at 2.47–2.64 Å, 4 Nd at 3.39 Å
Nd ×4 at 0.0000 0.1066 0.7500; neighbours 10 Sn at 3.35–3.61 Å, 4 Li at 3.39 Å, 6 Nd at 4.43–4.60 Å
Sn ×4 at 0.5000 0.2501 0.7500; neighbours 4 Li at 2.63 Å, 4 Sn at 3.14 Å, 4 Nd at 3.50 Å
Sn ×4 at 0.0000 0.4560 0.7500; neighbours 1 Li at 2.47 Å, 2 Sn at 2.77 Å, 6 Nd at 3.35–3.61 Å
Volume 92.9 Å³ per formula unit, formation energy -62 kcal/mol

### LiNdSn
Space group F-43m (No. 216), 12 atoms in the conventional cell
Cell: a = 6.630 Å
Li ×4 at 0.5000 0.5000 0.5000; neighbours 4 Sn at 2.87 Å, 4 Nd at 2.87 Å
Nd ×4 at 0.2500 0.7500 0.2500; neighbours 4 Li at 2.87 Å, 6 Sn at 3.32 Å, 12 Nd at 4.69 Å
Sn ×4 at 0.2500 0.2500 0.2500; neighbours 4 Li at 2.87 Å, 6 Nd at 3.32 Å
Volume 72.9 Å³ per formula unit, formation energy -41 kcal/mol

### LiNdTl2
Space group Fm-3m (No. 225), 16 atoms in the conventional cell
Cell: a = 7.337 Å
Li ×4 at 0.0000 0.5000 0.5000; neighbours 8 Tl at 3.18 Å, 6 Nd at 3.67 Å
Nd ×4 at 0.0000 0.5000 0.0000; neighbours 8 Tl at 3.18 Å, 6 Li at 3.67 Å
Tl ×8 at 0.7500 0.2500 0.2500; neighbours 4 Nd at 3.18 Å, 4 Li at 3.18 Å
Volume 98.7 Å³ per formula unit, formation energy -40 kcal/mol

### Li3Ni
Space group I4/mmm (No. 139), 8 atoms in the conventional cell
Cell: a = 3.956 Å, c = 7.151 Å
Li ×4 at 0.5000 0.0000 0.7500; neighbours 4 Ni at 2.67 Å, 8 Li at 2.67–2.80 Å
Li ×2 at 0.5000 0.5000 0.0000; neighbours 8 Li at 2.67 Å, 4 Ni at 2.80 Å
Ni ×2 at 0.5000 0.5000 0.5000; neighbours 12 Li at 2.67–2.80 Å
Volume 55.9 Å³ per formula unit, formation energy 12 kcal/mol

### Li3Ni
Space group P6_3/mmc (No. 194), 8 atoms in the conventional cell
Cell: a = 5.437 Å, c = 4.429 Å
Li ×6 at 0.3508 0.1754 0.7500; neighbours 8 Li at 2.58–2.86 Å, 4 Ni at 2.67–2.72 Å
Ni ×2 at 0.6667 0.3333 0.2500; neighbours 12 Li at 2.67–2.72 Å
Volume 56.7 Å³ per formula unit, formation energy 13 kcal/mol

### LiNi3O4
Space group C2/m (No. 12), 32 atoms in the conventional cell
Cell: a = 8.188 Å, b = 8.234 Å, c = 5.788 Å, β = 134.59 °
Li ×2 at 0.5000 0.5000 0.0000; neighbours 6 O at 2.02–2.23 Å
Li ×2 at 0.0000 0.0000 0.5000; neighbours 6 O at 2.02–2.21 Å
Ni ×2 at 0.5000 0.0000 0.0000; neighbours 6 O at 1.89–2.12 Å
Ni ×4 at 0.2500 0.7500 0.0000; neighbours 6 O at 2.05 Å
Ni ×4 at 0.7500 0.7500 0.5000; neighbours 6 O at 2.05–2.07 Å
Ni ×2 at 0.5000 0.0000 0.5000; neighbours 6 O at 1.89–2.10 Å
O ×4 at 0.7375 0.0000 0.5125; neighbours 4 Ni at 1.89–2.12 Å, 2 Li at 2.02–2.20 Å
O ×4 at 0.7165 0.0000 0.9654; neighbours 4 Ni at 1.92–2.07 Å, 2 Li at 2.19–2.21 Å
O ×4 at 0.5000 0.7451 0.5000; neighbours 1 Li at 2.02 Å, 5 Ni at 2.05–2.10 Å
O ×4 at 0.5000 0.7707 0.0000; neighbours 5 Ni at 1.89–2.07 Å, 1 Li at 2.23 Å
Volume 69.5 Å³ per formula unit, formation energy -258 kcal/mol

---

# Crystal structures (±0.03 eV/atom)

### Li7Ni12O24
Space group C2 (No. 5), 86 atoms in the conventional cell
Cell: a = 12.610 Å, b = 8.489 Å, c = 9.704 Å, β = 130.34 °
Li ×2 at 0.0000 0.8421 0.5000
Li ×4 at 0.7456 0.0012 0.2459
Li ×2 at 0.5000 0.9939 0.5000
Li ×4 at 0.7725 0.8484 0.7639
Li ×2 at 0.5000 0.8049 0.0000
Ni ×4 at 0.8724 0.8302 0.1252
Ni ×4 at 0.8741 0.0057 0.6191
Ni ×4 at 0.6224 0.1687 0.3775
Ni ×4 at 0.1245 0.4977 0.8743
Ni ×4 at 0.6228 0.8357 0.3751
Ni ×4 at 0.3745 0.6623 0.1286
O ×4 at 0.9262 0.9860 0.2911
O ×4 at 0.6928 0.1631 0.0454
O ×4 at 0.7999 0.1756 0.4468
O ×4 at 0.9408 0.6644 0.2957
O ×4 at 0.5563 0.3365 0.2133
O ×4 at 0.3033 0.4849 0.9504
O ×4 at 0.6891 0.8380 0.0424
O ×4 at 0.7993 0.8526 0.4404
O ×4 at 0.5525 0.9843 0.1950
O ×4 at 0.6784 0.9978 0.5374
O ×4 at 0.5538 0.6677 0.2092
O ×4 at 0.4421 0.8440 0.3003
Volume 395.8 Å³ per formula unit, formation energy -1.307 eV/atom

### LiNi6O7
Space group P1 (No. 1), 28 atoms in the conventional cell
Cell: a = 5.058 Å, b = 5.850 Å, c = 8.759 Å, α = 90.01 °, β = 95.38 °, γ = 106.88 °
Li ×1 at 0.6396 0.2871 0.7818
Li ×1 at 0.3801 0.7159 0.2239
Ni ×1 at 0.7840 0.5711 0.0706
Ni ×1 at 0.7809 0.0707 0.0697
Ni ×1 at 0.6407 0.7852 0.7854
Ni ×1 at 0.3584 0.2146 0.2150
Ni ×1 at 0.5008 0.4994 0.5010
Ni ×1 at 0.4988 0.0001 0.5025
Ni ×1 at 0.2096 0.4292 0.9261
Ni ×1 at 0.2156 0.9294 0.9279
Ni ×1 at 0.0687 0.6400 0.6432
Ni ×1 at 0.0728 0.1451 0.6446
Ni ×1 at 0.9318 0.3602 0.3567
Ni ×1 at 0.9282 0.8538 0.3560
O ×1 at 0.9265 0.1043 0.8705
O ×1 at 0.6475 0.5317 0.2856
O ×1 at 0.6547 0.0420 0.2727
O ×1 at 0.7840 0.8246 0.5709
O ×1 at 0.7874 0.3175 0.5669
O ×1 at 0.5148 0.7678 0.0030
O ×1 at 0.5143 0.2393 0.0077
O ×1 at 0.3507 0.4655 0.7174
O ×1 at 0.3483 0.9589 0.7131
O ×1 at 0.0502 0.3665 0.1327
O ×1 at 0.0432 0.9082 0.1362
O ×1 at 0.2159 0.6809 0.4289
O ×1 at 0.2166 0.1768 0.4284
O ×1 at 0.9358 0.6142 0.8615
Volume 123.4 Å³ per formula unit, formation energy -1.303 eV/atom

### LiNiO3
Space group Cm (No. 8), 10 atoms in the conventional cell
Cell: a = 5.185 Å, b = 5.291 Å, c = 3.714 Å, β = 97.73 °
Li ×2 at 0.0407 0.0000 0.7835
Ni ×2 at 0.5059 0.0000 0.5045
O ×4 at 0.2654 0.7391 0.5924
O ×2 at 0.4239 0.0000 0.0267
Volume 50.5 Å³ per formula unit, formation energy -0.697 eV/atom

### Li3NiO6
Space group P1 (No. 1), 10 atoms in the conventional cell
Cell: a = 3.433 Å, b = 3.523 Å, c = 10.253 Å, α = 80.51 °, β = 80.72 °, γ = 63.53 °
Li ×1 at 0.1848 0.9432 0.5144
Li ×1 at 0.4616 0.2033 0.7695
Li ×1 at 0.7474 0.2980 0.2713
Ni ×1 at 0.0372 0.8690 0.0008
O ×1 at 0.6120 0.0090 0.6007
O ×1 at 0.2229 0.7650 0.3473
O ×1 at 0.8573 0.3239 0.8598
O ×1 at 0.5835 0.0603 0.1358
O ×1 at 0.6148 0.7271 0.9092
O ×1 at 0.1786 0.3013 0.0912
Volume 108.9 Å³ per formula unit, formation energy -0.843 eV/atom